Mixtures of solids and their lowest-energy products at 0 K (calculated, from a machine-learned potential)

ErCl3 + Pb: no products of lower energy found
HoCl3 + Hg2Cl2: no products of lower energy found
MnCl2 + PtCl2: no products of lower energy found
2 CaS + GeS2 ⟶ Ca2GeS4   -5 ± 4 kcal/mol